Crystal structures of CePaO4 (computed, ±0.9 kcal/mol)

a) P4/mmm, 81.3 Å³ per formula unit, relative energy 0.2 kcal/mol; a = 3.828 Å, c = 5.548 Å
   Ce (0.000, 0.000, 0.000): 8 O at 2.43 Å
   Pa (0.500, 0.500, 0.500): 8 O at 2.30 Å
   O (0.500, 0.000, 0.731): 2 Pa at 2.30 Å, 2 Ce at 2.43 Å
b) I4_1/amd, 81.4 Å³ per formula unit, relative energy 0.0 kcal/mol; a = 5.488 Å, c = 10.807 Å; origin choice 2
   Ce (0.500, 0.750, 0.875): 8 O at 2.43 Å
   Pa (0.500, 0.750, 0.375): 8 O at 2.30 Å
   O (0.730, 0.000, 0.500): 2 Pa at 2.30 Å, 2 Ce at 2.43 Å

---

Mixtures of solids and their lowest-energy products at 0 K

4 PaCl5 + 5 Th ⟶ 4 Pa + 5 ThCl4   −300 ± 13 kcal/mol
HfF4 + BF3: no products of lower energy found

---

Pa chlorides (±4 kJ/mol per atom of the compound)

| compound | Cl per Pa | formation energy per Pa (kJ/mol) | formation energy per Cl (kJ/mol) |
| --- | --- | --- | --- |
| PaCl4 | 4.00 | -1071 | -268 |
| PaCl5 | 5.00 | -1188 | -238 |

2 PaCl4 + Cl2 → 2 PaCl5: -235 ± 20 kJ/mol, or -117 per Cl

---

Mixtures of solids and their lowest-energy products at 0 K

PaCl5 + Os: no products of lower energy found
AlCl3 + KCl -> KAlCl4   -0.61 ± 0.04 eV
H2Se + Na2Se -> H2 + 2 NaSe   -0.22 ± 0.3 eV

---

Crystal structures of ErPaO4 (±0.9 kcal/mol)

A) P4/mmm, 75.5 Å³ per formula unit, energy above the lowest 0.0 kcal/mol
   Er: 8 O at 2.33 Å
   Pa: 8 O at 2.28 Å
   O: 2 Pa at 2.28 Å, 2 Er at 2.33 Å

B) I4_1/amd, 75.5 Å³ per formula unit, energy above the lowest 0.0 kcal/mol
   Er: 8 O at 2.33 Å
   Pa: 8 O at 2.28 Å
   O: 2 Pa at 2.28 Å, 2 Er at 2.33 Å

---

Crystal structures of EuPaO4

1) P4/mmm, 78.0 Å³ per formula unit, energy above the lowest 0.2 kcal/mol; a = 3.794 Å, c = 5.419 Å
   Eu (0.000, 0.000, 0.000): 8 O at 2.37 Å
   Pa (0.500, 0.500, 0.500): 8 O at 2.29 Å
   O (0.500, 0.000, 0.736): 2 Pa at 2.29 Å, 2 Eu at 2.37 Å

2) I4_1/amd, 78.0 Å³ per formula unit, energy above the lowest 0.0 kcal/mol; a = 5.396 Å, c = 10.717 Å; origin choice 2
   Eu (0.500, 0.750, 0.375): 8 O at 2.38 Å
   Pa (0.000, 0.250, 0.375): 8 O at 2.29 Å
   O (0.736, 0.000, 0.000): 2 Pa at 2.29 Å, 2 Eu at 2.38 Å

---

Crystal structures of PaFe3 (±3 kJ/mol)

1) P6_3/mmc, 59.2 Å³ per formula unit, relative energy 0.0 kJ/mol; a = 5.383 Å, c = 4.720 Å
   Pa (0.333, 0.667, 0.750): 12 Fe at 2.69–2.88 Å, 8 Pa at 3.90–4.72 Å
   Fe (0.156, 0.311, 0.250): 8 Fe at 2.51–2.87 Å, 4 Pa at 2.69–2.88 Å
2) Pm-3m, 58.4 Å³ per formula unit, relative energy 3.5 kJ/mol; a = 3.881 Å
   Pa (0.500, 0.500, 0.500): 12 Fe at 2.74 Å, 6 Pa at 3.88 Å
   Fe (0.500, 0.000, 0.000): 4 Pa at 2.74 Å, 8 Fe at 2.74 Å

---

Relaxed crystal structures (±0.07 eV/atom)

Pa3H
Space group P-1 (No. 2), 8 atoms in the conventional cell
Cell: a = 3.262 Å, b = 5.612 Å, c = 8.803 Å, α = 96.84 °, β = 99.36 °, γ = 90.21 °
Pa ×2 at 0.5574 0.0950 0.8357; neighbours 1 H at 2.49 Å
Pa ×2 at 0.0316 0.6028 0.8448; neighbours 2 H at 2.26–2.51 Å
Pa ×2 at 0.7692 0.2431 0.4928; neighbours 3 H at 2.26–2.50 Å
H ×2 at 0.3964 0.4211 0.6674; neighbours 6 Pa at 2.26–2.51 Å
Volume 78.9 Å³ per formula unit, formation energy -0.058 eV/atom

K2LiAlP2
Space group Ibam (No. 72), 24 atoms in the conventional cell
Cell: a = 6.104 Å, b = 14.553 Å, c = 6.066 Å
K ×8 at 0.2255 0.8249 0.5000; neighbours 2 Li at 3.27 Å, 6 P at 3.27–3.87 Å, 2 Al at 3.41 Å, 8 K at 3.75–4.52 Å
Li ×4 at 0.5000 0.5000 0.7500; neighbours 4 P at 2.63 Å, 2 Li at 3.03 Å, 2 Al at 3.05 Å, 4 K at 3.27 Å
Al ×4 at 0.0000 0.5000 0.7500; neighbours 4 P at 2.41 Å, 2 Li at 3.05 Å, 4 K at 3.41 Å
P ×8 at 0.7212 0.9102 0.5000; neighbours 2 Al at 2.41 Å, 2 Li at 2.63 Å, 6 K at 3.27–3.87 Å
Volume 134.7 Å³ per formula unit, formation energy -0.770 eV/atom

Cs2GeSe4
Space group C2/m (No. 12), 28 atoms in the conventional cell
Cell: a = 15.187 Å, b = 7.552 Å, c = 10.026 Å, β = 121.78 °
Cs ×4 at 0.6595 0.5000 0.7854; neighbours 9 Se at 3.62–3.81 Å
Cs ×4 at 0.9095 0.5000 0.6437; neighbours 9 Se at 3.59–3.85 Å
Ge ×4 at 0.1586 0.0000 0.2028; neighbours 4 Se at 2.28–2.41 Å
Se ×8 at 0.0863 0.7485 0.0309; neighbours 1 Se at 2.36 Å, 1 Ge at 2.41 Å, 4 Cs at 3.71–3.85 Å
Se ×4 at 0.1250 0.0000 0.3992; neighbours 1 Ge at 2.28 Å, 5 Cs at 3.62–3.81 Å
Se ×4 at 0.3194 0.0000 0.2328; neighbours 1 Ge at 2.30 Å, 5 Cs at 3.59–3.81 Å
Volume 244.4 Å³ per formula unit, formation energy -0.947 eV/atom

Li3Cu3TeO8
Space group Cm (No. 8), 30 atoms in the conventional cell
Cell: a = 10.527 Å, b = 5.763 Å, c = 5.788 Å, β = 120.66 °
Li ×4 at 0.7500 0.7498 0.9998; neighbours 6 O at 2.08–2.17 Å
Li ×2 at 0.9977 0.0000 0.4976; neighbours 4 O at 2.09 Å
Cu ×4 at 0.7500 0.2501 0.5002; neighbours 6 O at 1.95–2.46 Å
Cu ×2 at 0.5002 0.0000 0.0002; neighbours 6 O at 2.02 Å
Te ×2 at 0.5002 0.5000 0.0001; neighbours 6 O at 1.90–1.94 Å
O ×2 at 0.7226 0.0000 0.2519; neighbours 3 Cu at 1.95–2.03 Å, 2 Li at 2.17 Å
O ×4 at 0.5202 0.2638 0.7909; neighbours 1 Te at 1.90 Å, 2 Cu at 2.02–2.46 Å, 2 Li at 2.08 Å
O ×2 at 0.7130 0.5000 0.2340; neighbours 1 Te at 1.94 Å, 2 Cu at 2.00 Å, 2 Li at 2.15 Å
O ×2 at 0.7783 0.5000 0.7492; neighbours 3 Cu at 1.95–2.03 Å, 2 Li at 2.17 Å
O ×4 at 0.9801 0.2363 0.2093; neighbours 1 Te at 1.90 Å, 2 Cu at 2.02–2.46 Å, 2 Li at 2.09 Å
O ×2 at 0.7873 0.0000 0.7664; neighbours 1 Te at 1.94 Å, 2 Cu at 2.00 Å, 2 Li at 2.14 Å
Volume 151.0 Å³ per formula unit, formation energy -1.325 eV/atom

SrAl2O4
Space group C2 (No. 5), 28 atoms in the conventional cell
Cell: a = 8.942 Å, b = 5.051 Å, c = 8.463 Å, β = 93.64 °
Sr ×4 at 0.4870 0.5055 0.7590; neighbours 7 O at 2.49–2.94 Å
Al ×4 at 0.3339 0.9848 0.4472; neighbours 4 O at 1.74–1.76 Å
Al ×4 at 0.1672 0.5396 0.9437; neighbours 4 O at 1.74 Å
O ×4 at 0.1674 0.6195 0.7432; neighbours 2 Al at 1.74 Å, 2 Sr at 2.54–2.91 Å
O ×4 at 0.1867 0.7550 0.4286; neighbours 2 Al at 1.74 Å, 1 Sr at 2.49 Å
O ×2 at 0.5000 0.8086 0.5000; neighbours 2 Al at 1.76 Å, 2 Sr at 2.68 Å
O ×4 at 0.3270 0.6961 0.0303; neighbours 2 Al at 1.75 Å, 2 Sr at 2.55–2.94 Å
O ×2 at 0.5000 0.1786 0.0000; neighbours 2 Al at 1.75 Å, 2 Sr at 2.62 Å
Volume 95.4 Å³ per formula unit, formation energy -3.458 eV/atom

AlTiW2O8
Space group P1 (No. 1), 12 atoms in the conventional cell
Cell: a = 4.915 Å, b = 5.193 Å, c = 5.694 Å, α = 73.59 °, β = 85.86 °, γ = 74.35 °
Ti ×1 at 0.0104 0.0650 0.7812; neighbours 6 O at 1.93–2.25 Å, 1 W at 2.74 Å
Al ×1 at 0.5863 0.0708 0.3346; neighbours 5 O at 1.79–1.91 Å
W ×1 at 0.3026 0.5775 0.5991; neighbours 6 O at 1.78–2.33 Å
W ×1 at 0.7639 0.6314 0.9411; neighbours 6 O at 1.82–2.15 Å, 1 Ti at 2.74 Å
O ×1 at 0.3532 0.8457 0.3395; neighbours 1 W at 1.78 Å, 1 Al at 1.84 Å
O ×1 at 0.2762 0.2705 0.4890; neighbours 1 W at 1.91 Å, 1 Al at 1.91 Å, 1 Ti at 2.25 Å
O ×1 at 0.3723 0.7955 0.8354; neighbours 1 Ti at 1.93 Å, 2 W at 1.95–2.08 Å
O ×1 at 0.1216 0.3792 0.9018; neighbours 2 W at 1.93–2.02 Å, 1 Ti at 2.14 Å
O ×1 at 0.7775 0.9261 0.0774; neighbours 1 Al at 1.91 Å, 1 W at 1.92 Å, 1 Ti at 2.04 Å
O ×1 at 0.7140 0.3746 0.2214; neighbours 1 Al at 1.79 Å, 1 W at 1.82 Å
O ×1 at 0.6740 0.3925 0.7164; neighbours 2 W at 1.89–2.15 Å, 1 Ti at 2.00 Å
O ×1 at 0.8479 0.8673 0.5847; neighbours 1 Al at 1.87 Å, 1 Ti at 2.04 Å, 2 W at 2.13–2.33 Å
Volume 134.2 Å³ per formula unit, formation energy -2.430 eV/atom